# Polymorphs of MgHg2Fe4O8 (calculated, ±10 kJ/mol)

a) P1, 182.0 Å³ per formula unit, relative energy 73.8 kJ/mol; a = 5.998 Å, b = 6.388 Å, c = 6.432 Å, α = 119.3 °, β = 90.3 °, γ = 117.4 °
   Mg: 4 O at 1.91–2.07 Å
   Fe: 5 to 6 O at 1.86–2.35 Å
   Hg: 4 O at 2.04–2.56 Å
   O: 0 to 1 Mg at 1.91–2.07 Å, 2 to 3 Fe at 1.86–2.35 Å, 1 Hg at 2.04–2.56 Å

b) P1, 195.3 Å³ per formula unit, relative energy 0.0 kJ/mol; a = 5.616 Å, b = 6.107 Å, c = 6.800 Å, α = 103.5 °, β = 108.6 °, γ = 108.1 °
   Mg: 5 O at 2.00–2.07 Å
   Fe: 4 to 5 O at 1.87–2.23 Å
   Hg: 4 O at 2.01–2.64 Å
   O: 1 to 3 Fe at 1.87–2.23 Å, 0 to 1 Mg at 2.00–2.07 Å, 1 Hg at 2.01–2.64 Å

c) R-3m, 174.1 Å³ per formula unit, relative energy 10.7 kJ/mol; a = 5.979 Å, c = 16.870 Å
   Mg: 6 O at 2.15 Å
   Fe: 6 O at 1.97–2.32 Å
   Hg: 4 O at 2.04–2.31 Å
   O: 3 Fe at 1.97–2.32 Å, 1 Hg at 2.04–2.31 Å, 0 to 1 Mg at 2.15 Å

* * *

# Na2HgGaR6, R = F, Cl and Br, space group Fm-3m (No. 225) (±0.03 eV/atom)

compound: Na2HgGaF6, Na2HgGaCl6, Na2HgGaBr6
a (Å): 8.601, 10.182, 10.699
volume per formula unit (Å³): 159.1, 263.9, 306.2
formation energy (eV/atom): −2.332, −1.259, −0.957

* * *

# Crystal structure (±0.05 eV per atom)

HgGa3
Space group P6_3/mmc (No. 194), 8 atoms in the conventional cell
Cell: a = 6.025 Å, c = 4.981 Å
Ga ×6 at 0.3286 0.1643 0.7500; neighbours 6 Ga at 2.97–3.02 Å, 4 Hg at 3.01–3.05 Å
Hg ×2 at 0.6667 0.3333 0.2500; neighbours 12 Ga at 3.01–3.05 Å
Volume 78.3 Å³ per formula unit, formation energy 0.34 eV per formula unit

* * *

# Polymorphs of HgGa2O4 (±1.1 kcal/mol)

A) Pnma, 72.5 Å³ per formula unit, relative energy 10.5 kcal/mol; a = 9.154 Å, b = 2.964 Å, c = 10.683 Å
   Ga (0.083, 0.250, 0.606): 6 O at 1.96–2.03 Å
   Ga (0.066, 0.250, 0.112): 6 O at 1.96–2.03 Å
   Hg (0.243, 0.250, 0.347): 8 O at 2.37–2.57 Å
   O (0.028, 0.750, 0.716): 3 Ga at 1.96–2.02 Å, 2 Hg at 2.52–2.57 Å
   O (0.078, 0.250, 0.929): 3 Ga at 1.96–2.03 Å, 2 Hg at 2.38 Å
   O (0.113, 0.750, 0.479): 3 Ga at 2.01–2.03 Å, 2 Hg at 2.37 Å
   O (0.205, 0.750, 0.153): 3 Ga at 2.00 Å, 2 Hg at 2.57 Å
B) Fd-3m, 80.7 Å³ per formula unit, relative energy 0.0 kcal/mol; a = 8.642 Å; origin choice 2
   Ga (0.250, 0.250, 0.500): 6 O at 2.01 Å
   Hg (0.125, 0.625, 0.625): 4 O at 2.16 Å
   O (0.270, 0.770, 0.770): 3 Ga at 2.01 Å, 1 Hg at 2.16 Å
C) Pnma, 81.3 Å³ per formula unit, relative energy 1.8 kcal/mol; a = 8.824 Å, b = 2.942 Å, c = 12.522 Å
   Ga (0.647, 0.250, 0.307): 5 O at 1.84–2.00 Å
   Ga (0.543, 0.250, 0.891): 6 O at 1.91–2.10 Å
   Hg (0.675, 0.250, 0.565): 2 O at 2.00–2.02 Å
   O (0.564, 0.250, 0.172): 3 Ga at 1.84–1.91 Å
   O (0.461, 0.250, 0.616): 1 Hg at 2.00 Å, 2 Ga at 2.00 Å
   O (0.786, 0.750, 0.298): 3 Ga at 1.91 Å
   O (0.877, 0.250, 0.488): 1 Hg at 2.02 Å, 3 Ga at 2.03–2.10 Å

* * *

# Polymorphs of Hg3Ga (±3 kJ/mol)

a) P6_3/mmc, 88.6 Å³ per formula unit, relative energy 0.5 kJ/mol; a = 6.593 Å, c = 4.706 Å
   Ga (0.667, 0.333, 0.250): 6 Hg at 3.01 Å
   Hg (0.337, 0.169, 0.750): 2 Ga at 3.01 Å, 6 Hg at 3.04–3.26 Å
b) I4/mmm, 87.5 Å³ per formula unit, relative energy 0.0 kJ/mol; a = 4.520 Å, c = 8.565 Å
   Ga (0.500, 0.500, 0.500): 8 Hg at 3.11 Å
   Hg (0.000, 0.500, 0.250): 8 Hg at 3.11–3.20 Å, 4 Ga at 3.11 Å
   Hg (0.500, 0.500, 0.000): 8 Hg at 3.11 Å
c) Fm-3m, 88.4 Å³ per formula unit, relative energy 3.1 kJ/mol; a = 7.070 Å
   Ga (0.000, 0.500, 0.000): 8 Hg at 3.06 Å
   Hg (0.250, 0.250, 0.750): 4 Hg at 3.06 Å, 4 Ga at 3.06 Å
   Hg (0.000, 0.000, 0.000): 8 Hg at 3.06 Å

* * *

# Polymorphs of Sr2HgGe

A) Fm-3m, 115.8 Å³ per formula unit, energy above the lowest 0.0 kJ/mol; a = 7.738 Å
   Sr (0.750, 0.250, 0.250): 4 Ge at 3.35 Å, 4 Hg at 3.35 Å, 6 Sr at 3.87 Å
   Hg (0.500, 0.500, 0.000): 8 Sr at 3.35 Å
   Ge (0.500, 0.000, 0.000): 8 Sr at 3.35 Å
B) Fm-3m, 116.1 Å³ per formula unit, energy above the lowest 0.0 kJ/mol; a = 7.744 Å
   Sr (0.250, 0.750, 0.250): 4 Ge at 3.35 Å, 4 Hg at 3.35 Å, 6 Sr at 3.87 Å
   Hg (0.000, 0.500, 0.000): 8 Sr at 3.35 Å
   Ge (0.000, 0.000, 0.000): 8 Sr at 3.35 Å

* * *

# Polymorphs of Ca2HgGe

A) Fm-3m, 99.9 Å³ per formula unit, energy above the lowest 0.0 kJ/mol; a = 7.366 Å
   Ca (0.750, 0.750, 0.250): 4 Ge at 3.19 Å, 4 Hg at 3.19 Å, 6 Ca at 3.68 Å
   Hg (0.500, 0.000, 0.000): 8 Ca at 3.19 Å
   Ge (0.000, 0.000, 0.000): 8 Ca at 3.19 Å
B) P4/mmm, 99.5 Å³ per formula unit, energy above the lowest 13.2 kJ/mol; a = 5.206 Å, c = 3.672 Å
   Ca (0.500, 0.000, 0.000): 4 Ge at 3.19 Å, 4 Hg at 3.19 Å, 6 Ca at 3.67 Å
   Hg (0.000, 0.000, 0.500): 8 Ca at 3.19 Å
   Ge (0.500, 0.500, 0.500): 8 Ca at 3.19 Å

* * *

# Lowest-energy products of mixtures of solids, 0 K

HgI2 + PI3: no products of lower energy found

WS2 + Tm2S3: no products of lower energy found